# Relaxed crystal structures (computed, machine-learned potential, ±5 kJ/mol per atom)

Ba3Co9La7MnO30
Space group Pm (No. 6), 50 atoms in the conventional cell
Cell: a = 6.656 Å, b = 5.472 Å, c = 15.798 Å, β = 98.78 °
Ba ×1 at 0.2921 0.5000 0.3974; neighbours 12 O at 2.72–2.85 Å
Ba ×1 at 0.6997 0.5000 0.6021; neighbours 12 O at 2.73–2.85 Å
Ba ×1 at 0.9949 0.0000 0.4991; neighbours 12 O at 2.73–2.88 Å
La ×1 at 0.4035 0.0000 0.6990; neighbours 12 O at 2.57–2.79 Å
La ×1 at 0.1029 0.5000 0.8001; neighbours 12 O at 2.57–2.79 Å
La ×1 at 0.8069 0.0000 0.8994; neighbours 12 O at 2.54–2.78 Å
La ×1 at 0.5042 0.5000 0.0005; neighbours 12 O at 2.60–2.74 Å
La ×1 at 0.8983 0.5000 0.2002; neighbours 12 O at 2.54–2.89 Å
La ×1 at 0.2005 0.0000 0.1006; neighbours 12 O at 2.54–2.74 Å
La ×1 at 0.5923 0.0000 0.3019; neighbours 12 O at 2.59–2.88 Å
Mn ×1 at 0.4954 0.0000 0.4997; neighbours 6 O at 1.87–1.95 Å
Co ×1 at 0.7962 0.5000 0.4012; neighbours 6 O at 1.83–2.04 Å
Co ×1 at 0.1977 0.5000 0.5989; neighbours 6 O at 1.94–2.04 Å
Co ×1 at 0.6051 0.5000 0.8025; neighbours 6 O at 1.84–1.92 Å
Co ×1 at 0.9053 0.0000 0.7022; neighbours 6 O at 1.88–1.95 Å
Co ×1 at 0.0039 0.5000 0.9999; neighbours 6 O at 1.87–1.89 Å
Co ×1 at 0.3043 0.0000 0.9009; neighbours 6 O at 1.89–1.97 Å
Co ×1 at 0.7023 0.0000 0.1003; neighbours 6 O at 1.85–1.99 Å
Co ×1 at 0.3990 0.5000 0.1990; neighbours 6 O at 1.86–1.92 Å
Co ×1 at 0.0922 0.0000 0.2961; neighbours 6 O at 1.87–1.96 Å
O ×2 at 0.6366 0.2353 0.4461; neighbours 1 Mn at 1.87 Å, 1 Co at 1.99 Å, 1 La at 2.59 Å, 3 Ba at 2.72–2.83 Å
O ×1 at 0.9908 0.5000 0.4961; neighbours 2 Co at 1.83–1.96 Å, 4 Ba at 2.72–2.75 Å
O ×1 at 0.3009 0.0000 0.3944; neighbours 1 Co at 1.92 Å, 1 Mn at 1.95 Å, 1 La at 2.60 Å, 3 Ba at 2.74–2.81 Å
O ×2 at 0.0637 0.2464 0.6614; neighbours 2 Co at 1.88–1.99 Å, 2 La at 2.57–2.62 Å, 2 Ba at 2.83–2.87 Å
O ×2 at 0.3510 0.7613 0.5551; neighbours 1 Mn at 1.91 Å, 1 Co at 1.94 Å, 1 La at 2.60 Å, 3 Ba at 2.73–2.85 Å
O ×1 at 0.4025 0.5000 0.7089; neighbours 2 Co at 1.84–2.04 Å, 3 La at 2.63–2.74 Å, 1 Ba at 2.79 Å
O ×1 at 0.6883 0.0000 0.6057; neighbours 1 Co at 1.93 Å, 1 Mn at 1.95 Å, 1 La at 2.57 Å, 3 Ba at 2.74–2.84 Å
O ×2 at 0.4600 0.7432 0.8535; neighbours 2 Co at 1.89–1.96 Å, 4 La at 2.65–2.79 Å
O ×2 at 0.7606 0.7574 0.7606; neighbours 2 Co at 1.92–1.95 Å, 3 La at 2.54–2.77 Å, 1 Ba at 2.85 Å
O ×1 at 0.8005 0.5000 0.9040; neighbours 2 Co at 1.87–1.90 Å, 4 La at 2.67–2.79 Å
O ×1 at 0.1032 0.0000 0.8024; neighbours 2 Co at 1.89 Å, 4 La at 2.68–2.77 Å
O ×2 at 0.8578 0.2564 0.0487; neighbours 2 Co at 1.88–1.99 Å, 4 La at 2.70–2.72 Å
O ×2 at 0.1481 0.7456 0.9501; neighbours 2 Co at 1.89–1.97 Å, 4 La at 2.68–2.74 Å
O ×1 at 0.5024 0.0000 0.0021; neighbours 2 Co at 1.88–1.91 Å, 4 La at 2.72–2.78 Å
O ×1 at 0.2144 0.5000 0.0940; neighbours 2 Co at 1.88–1.91 Å, 4 La at 2.60–2.89 Å
O ×2 at 0.5495 0.7425 0.1511; neighbours 2 Co at 1.89–1.98 Å, 4 La at 2.68–2.74 Å
O ×2 at 0.2407 0.2433 0.2388; neighbours 2 Co at 1.92–1.96 Å, 3 La at 2.54–2.74 Å, 1 Ba at 2.85 Å
O ×1 at 0.5956 0.5000 0.2964; neighbours 2 Co at 1.86–1.96 Å, 3 La at 2.70–2.74 Å, 1 Ba at 2.76 Å
O ×1 at 0.9058 0.0000 0.1944; neighbours 2 Co at 1.85–1.87 Å, 4 La at 2.63–2.88 Å
O ×2 at 0.9307 0.7581 0.3349; neighbours 2 Co at 1.87–2.04 Å, 2 La at 2.54–2.60 Å, 2 Ba at 2.83–2.88 Å
Volume 568.7 Å³ per formula unit, formation energy -11556 kJ/mol

Pd2Tl
Space group Pnma (No. 62), 12 atoms in the conventional cell
Cell: a = 5.724 Å, b = 4.168 Å, c = 8.391 Å
Tl ×4 at 0.8283 0.7500 0.0999; neighbours 10 Pd at 2.74–3.00 Å, 2 Tl at 3.32 Å
Pd ×4 at 0.8507 0.7500 0.4261; neighbours 5 Tl at 2.74–3.00 Å, 7 Pd at 2.87–2.97 Å
Pd ×4 at 0.9203 0.7500 0.7654; neighbours 5 Tl at 2.77–2.88 Å, 7 Pd at 2.87–2.94 Å
Volume 50.0 Å³ per formula unit, formation energy -100 kJ/mol

K3As11
Space group Pbcn (No. 60), 56 atoms in the conventional cell
Cell: a = 10.892 Å, b = 14.369 Å, c = 10.624 Å
K ×8 at 0.7657 0.5142 0.0881; neighbours 9 As at 3.33–4.02 Å, 2 K at 4.65–5.03 Å
K ×4 at 0.0000 0.7912 0.2500; neighbours 9 As at 3.30–4.00 Å, 4 K at 4.65–5.03 Å
As ×8 at 0.6907 0.7445 0.2678; neighbours 3 As at 2.46 Å, 2 K at 3.44–3.91 Å
As ×8 at 0.6082 0.7146 0.0555; neighbours 3 As at 2.39–2.47 Å, 2 K at 3.37–3.45 Å
As ×8 at 0.5810 0.6303 0.3985; neighbours 3 As at 2.40–2.46 Å, 2 K at 3.52–4.00 Å
As ×8 at 0.5857 0.8908 0.3238; neighbours 3 As at 2.40–2.47 Å, 3 K at 3.47–4.02 Å
As ×8 at 0.4724 0.8610 0.5130; neighbours 2 As at 2.39 Å, 3 K at 3.33–3.46 Å
As ×4 at 0.0000 0.0206 0.2500; neighbours 2 As at 2.40 Å, 3 K at 3.30–3.37 Å
Volume 415.7 Å³ per formula unit, formation energy -387 kJ/mol

NdClO2
Space group P2_1/m (No. 11), 8 atoms in the conventional cell
Cell: a = 4.914 Å, b = 4.292 Å, c = 6.475 Å, β = 107.40 °
Nd ×2 at 0.1818 0.2500 0.8302; neighbours 7 O at 2.36–2.70 Å, 4 Cl at 2.80–3.68 Å
Cl ×2 at 0.2181 0.2500 0.4066; neighbours 4 Nd at 2.80–3.68 Å
O ×2 at 0.7578 0.2500 0.9588; neighbours 1 O at 1.49 Å, 4 Nd at 2.46–2.70 Å
O ×2 at 0.6116 0.2500 0.1296; neighbours 1 O at 1.49 Å, 3 Nd at 2.36–2.40 Å
Volume 65.2 Å³ per formula unit, formation energy -946 kJ/mol

# Relaxed crystal structures (±0.03 eV per atom)

### Nd2SeOF2
Space group P6_3/m (No. 176), 36 atoms in the conventional cell
Cell: a = 13.662 Å, c = 3.849 Å
Nd ×6; neighbours 3 O at 2.32–2.34 Å, 1 F at 2.46 Å, 5 Se at 3.07–3.97 Å
Nd ×6; neighbours 1 O at 2.32 Å, 6 F at 2.42–2.48 Å, 2 Se at 3.10 Å
Se ×6; neighbours 7 Nd at 3.07–3.97 Å
O ×6; neighbours 4 Nd at 2.32–2.34 Å
F ×6; neighbours 3 Nd at 2.42–2.45 Å
F ×6; neighbours 4 Nd at 2.43–2.48 Å
Volume 103.7 Å³ per formula unit, formation energy -22.18 eV per formula unit

---

### Na2AgAlCl6
Space group Fm-3m (No. 225), 40 atoms in the conventional cell
Cell: a = 9.885 Å
Na ×8; neighbours 12 Cl at 3.50 Å
Al ×4; neighbours 6 Cl at 2.30 Å
Ag ×4; neighbours 6 Cl at 2.64 Å
Cl ×24; neighbours 1 Al at 2.30 Å, 1 Ag at 2.64 Å, 4 Na at 3.50 Å
Volume 241.5 Å³ per formula unit, formation energy -15.85 eV per formula unit